# Y–Cl compounds (calculated, from a machine-learned potential, ±0.03 eV per atom of the compound)

| compound | Cl per Y | formation energy per Y (eV) | formation energy per Cl (eV) |
| --- | --- | --- | --- |
| Y2Cl3 | 1.50 | -5.42 | -3.62 |
| YCl3 | 3.00 | -10.55 | -3.52 |

2 Y2Cl3 + 3 Cl2 -> 4 YCl3: -20.50 ± 0.3 eV, or -3.42 per Cl

# Lowest-energy products of mixtures of solids, 0 K

YCl3 + PaCl5: no products of lower energy found
PbO + PdO = PdPbO2   -0.09 ± 0.07 eV
ScCl3 + SbCl3: no products of lower energy found
TcBr4 + ZrBr4: no products of lower energy found
BBr3 + Nd = B + NdBr3   -6.30 ± 0.1 eV
SrF2 + XeF4: no products of lower energy found

# Bond lengths by coordination number

- Y–Cl: neighbours 6, average length, median 2.61 Å, average length, middle 80% 2.59–2.63 Å, crystals 57, example Cs2TlYCl6
- Zr–Cl: neighbours 6, average length, median 2.47 Å, average length, middle 80% 2.46–2.57 Å, crystals 23, example Cs2ZrCl6
- Nb–Cl: neighbours 6, average length, median 2.37 Å, average length, middle 80% 2.35–2.41 Å, crystals 27, example NaNbCl6
- Mo–Cl: neighbours 6, average length, median 2.39 Å, average length, middle 80% 2.28–2.45 Å, crystals 36, example MoCl4
- Tc–Cl: neighbours 6, average length, median 2.35 Å, average length, middle 80% 2.27–2.36 Å, crystals 7, example Cs2TcCl6
- Ru–Cl: neighbours 6, average length, median 2.36 Å, average length, middle 80% 2.32–2.38 Å, crystals 7, example Li3RuH24Cl6O12
- Rh–Cl: neighbours 6, average length, median 2.34 Å, average length, middle 80% 2.33–2.36 Å, crystals 10, example K3RhCl6
- Pd–Cl: neighbours 6, average length, median 2.31 Å, average length, middle 80% 2.29–2.48 Å, crystals 8, example Rb2PdCl6
- Ag–Cl: neighbours 6, average length, median 2.67 Å, average length, middle 80% 2.57–2.73 Å, crystals 85, example KAg9Cu24Pb26H48Cl62O48
- Cd–Cl: neighbours 6, average length, median 2.63 Å, average length, middle 80% 2.60–2.64 Å, crystals 47, example CdH12C2N2Cl4